Relaxed crystal structures (calculated, from a machine-learned potential, ±5 kJ/mol per atom)

K2UI5
Space group Pnma (No. 62), 32 atoms in the conventional cell
Cell: a = 14.170 Å, b = 9.760 Å, c = 8.977 Å
K ×8 at 0.1724 0.5049 0.5612; neighbours 9 I at 3.53–4.30 Å
U ×4 at 0.4946 0.2500 0.5807; neighbours 7 I at 3.17–3.24 Å
I ×8 at 0.0784 0.4533 0.1722; neighbours 2 U at 3.18–3.24 Å, 3 K at 3.69–4.30 Å
I ×4 at 0.7881 0.7500 0.1635; neighbours 1 U at 3.17 Å, 4 K at 3.53–3.55 Å
I ×4 at 0.9951 0.2500 0.5616; neighbours 1 U at 3.21 Å, 4 K at 3.54 Å
I ×4 at 0.1853 0.7500 0.8709; neighbours 1 U at 3.17 Å, 4 K at 3.63–3.67 Å
Volume 310.4 Å³ per formula unit, formation energy -1156 kJ/mol

Rb4SnSb6
Space group P-3 (No. 147), 66 atoms in the conventional cell
Cell: a = 14.825 Å, c = 14.267 Å
Rb ×2 at 0.3333 0.6667 0.4994; neighbours 6 Sb at 3.56–3.69 Å, 7 Rb at 4.26–5.09 Å
Rb ×6 at 0.3985 0.3641 0.5515; neighbours 9 Sb at 3.68–4.30 Å, 1 Sn at 3.86 Å, 5 Rb at 3.92–5.49 Å
Rb ×6 at 0.3264 0.2306 0.8466; neighbours 7 Sb at 3.65–4.43 Å, 1 Sn at 3.91 Å, 5 Rb at 3.99–4.83 Å
Rb ×6 at 0.3010 0.4837 0.8829; neighbours 6 Sb at 3.70–3.88 Å, 1 Sn at 3.79 Å, 6 Rb at 3.99–5.49 Å
Rb ×1 at 0.0000 0.0000 0.0000; neighbours 6 Sb at 3.87 Å, 6 Rb at 4.83 Å
Rb ×1 at 0.0000 0.0000 0.5000; neighbours 6 Sb at 3.76 Å
Rb ×2 at 0.3333 0.6667 0.2009; neighbours 3 Sb at 3.69 Å, 3 Sn at 3.84 Å, 7 Rb at 4.26–5.18 Å
Sn ×6 at 0.4533 0.4902 0.2249; neighbours 3 Sb at 2.83 Å, 4 Rb at 3.79–3.91 Å
Sb ×6 at 0.5268 0.3689 0.3148; neighbours 1 Sb at 2.75 Å, 1 Sn at 2.83 Å, 5 Rb at 3.56–4.02 Å
Sb ×6 at 0.2873 0.4444 0.3498; neighbours 1 Sb at 2.75 Å, 1 Sn at 2.83 Å, 6 Rb at 3.69–4.30 Å
Sb ×6 at 0.3518 0.3486 0.0765; neighbours 1 Sb at 2.76 Å, 1 Sn at 2.83 Å, 4 Rb at 3.65–3.88 Å
Sb ×6 at 0.2238 0.1669 0.1729; neighbours 3 Sb at 2.76–2.92 Å, 4 Rb at 3.71–3.96 Å
Sb ×6 at 0.3468 0.1809 0.3376; neighbours 3 Sb at 2.75–2.92 Å, 4 Rb at 3.68–4.43 Å
Sb ×6 at 0.1825 0.2302 0.3533; neighbours 3 Sb at 2.75–2.91 Å, 4 Rb at 3.70–4.29 Å
Volume 452.6 Å³ per formula unit, formation energy -383 kJ/mol

CoTe2O5
Space group C2/c (No. 15), 128 atoms in the conventional cell
Cell: a = 12.236 Å, b = 11.970 Å, c = 12.772 Å, β = 90.69 °
Co ×4 at 0.0000 0.2479 0.7500; neighbours 6 O at 2.03–2.35 Å
Co ×8 at 0.0149 0.2524 0.9959; neighbours 7 O at 2.13–2.33 Å
Co ×4 at 0.0000 0.2492 0.2500; neighbours 6 O at 2.02–2.38 Å
Te ×8 at 0.0534 0.9881 0.6176; neighbours 4 O at 1.87–2.23 Å
Te ×8 at 0.2410 0.8076 0.3789; neighbours 4 O at 1.87–2.35 Å
Te ×8 at 0.2670 0.8031 0.8867; neighbours 4 O at 1.87–2.14 Å
Te ×8 at 0.4443 0.9871 0.1165; neighbours 4 O at 1.87–2.24 Å
O ×8 at 0.3271 0.7024 0.4503; neighbours 2 Te at 1.87–2.35 Å, 1 Co at 2.13 Å
O ×8 at 0.9485 0.0758 0.5463; neighbours 2 Te at 1.88–2.23 Å, 1 Co at 2.23 Å
O ×4 at 0.0000 0.0602 0.7500; neighbours 2 Te at 2.01 Å, 1 Co at 2.25 Å
O ×8 at 0.3053 0.7590 0.2469; neighbours 2 Te at 1.96–2.05 Å, 1 Co at 2.38 Å
O ×8 at 0.3935 0.7182 0.8688; neighbours 1 Te at 1.87 Å, 2 Co at 2.04–2.23 Å
O ×8 at 0.9658 0.1381 0.1357; neighbours 1 Te at 1.87 Å, 2 Co at 2.02–2.33 Å
O ×8 at 0.3161 0.8095 0.0480; neighbours 2 Te at 1.89–2.14 Å
O ×8 at 0.3842 0.7815 0.6388; neighbours 1 Te at 1.88 Å, 2 Co at 2.03–2.16 Å
O ×8 at 0.4680 0.8606 0.3653; neighbours 1 Te at 1.87 Å, 2 Co at 2.03–2.20 Å
O ×8 at 0.4539 0.9209 0.9527; neighbours 2 Te at 1.89–2.24 Å, 1 Co at 2.22 Å
O ×4 at 0.5000 0.9441 0.7500; neighbours 2 Te at 2.00 Å, 1 Co at 2.35 Å
Volume 116.9 Å³ per formula unit, formation energy -917 kJ/mol

Li7Co5O12
Space group C2/m (No. 12), 48 atoms in the conventional cell
Cell: a = 4.857 Å, b = 8.379 Å, c = 9.437 Å, β = 99.73 °
Li ×4 at 0.2478 0.0000 0.2537; neighbours 6 O at 1.97–2.11 Å
Li ×8 at 0.7527 0.1623 0.2530; neighbours 6 O at 1.97–2.12 Å
Li ×2 at 0.0000 0.0000 0.5000; neighbours 6 O at 2.03 Å
Co ×4 at 0.5000 0.1697 0.5000; neighbours 6 O at 1.84–1.90 Å
Co ×2 at 0.5000 0.0000 0.0000; neighbours 6 O at 1.91 Å
Co ×4 at 0.5000 0.6669 0.0000; neighbours 6 O at 1.90 Å
O ×8 at 0.6313 0.1668 0.8913; neighbours 3 Co at 1.90 Å, 3 Li at 2.11 Å
O ×8 at 0.3624 0.6806 0.6129; neighbours 2 Co at 1.84–1.90 Å, 4 Li at 1.97–2.10 Å
O ×4 at 0.3948 0.0000 0.6124; neighbours 2 Co at 1.90 Å, 4 Li at 1.97–2.07 Å
O ×4 at 0.8692 0.0000 0.1103; neighbours 3 Co at 1.91 Å, 3 Li at 2.06–2.09 Å
Volume 189.3 Å³ per formula unit, formation energy -4039 kJ/mol